Relaxed crystal structures (computed, ±0.05 eV/atom)

### ZnNiBiO5
Space group P2_1/c (No. 14), 32 atoms in the conventional cell
Cell: a = 5.139 Å, b = 9.865 Å, c = 8.604 Å, β = 103.99 °
Zn ×4 at 0.0140 0.1383 0.6397; neighbours 4 O at 1.94–2.00 Å
Ni ×4 at 0.6111 0.4000 0.4191; neighbours 5 O at 1.85–1.99 Å
Bi ×4 at 0.5421 0.8952 0.6525; neighbours 6 O at 2.02–2.13 Å
O ×4 at 0.4312 0.9369 0.8706; neighbours 2 Ni at 1.85–1.91 Å, 1 Bi at 2.13 Å
O ×4 at 0.8003 0.0461 0.7720; neighbours 1 Ni at 1.85 Å, 1 Zn at 1.98 Å, 1 Bi at 2.09 Å
O ×4 at 0.7115 0.7913 0.1821; neighbours 1 Zn at 1.94 Å, 1 Ni at 1.99 Å, 1 Bi at 2.02 Å
O ×4 at 0.2739 0.4533 0.0346; neighbours 1 Zn at 2.00 Å, 2 Bi at 2.12–2.13 Å
O ×4 at 0.2237 0.7322 0.0398; neighbours 1 Ni at 1.86 Å, 1 Zn at 1.96 Å, 1 Bi at 2.10 Å
Volume 105.8 Å³ per formula unit, formation energy −1.009 eV/atom

---

### Pr3Ni3Bi4
Space group I-43d (No. 220), 40 atoms in the conventional cell
Cell: a = 9.733 Å
Pr ×12 at 0.2500 0.3750 0.0000; neighbours 4 Ni at 2.98 Å, 8 Bi at 3.30–3.44 Å, 8 Pr at 4.55 Å
Ni ×12 at 0.7500 0.3750 0.5000; neighbours 4 Bi at 2.69 Å, 4 Pr at 2.98 Å
Bi ×16 at 0.5769 0.5769 0.5769; neighbours 3 Ni at 2.69 Å, 6 Pr at 3.30–3.44 Å, 3 Bi at 3.69 Å
Volume 230.5 Å³ per formula unit, formation energy −0.775 eV/atom

---

### PrNi2Bi2
Space group P4/nmm (No. 129), 10 atoms in the conventional cell, origin choice 2
Cell: a = 4.596 Å, c = 9.977 Å
Pr ×2 at 0.2500 0.2500 0.2349; neighbours 9 Ni at 3.28–3.87 Å, 9 Bi at 3.43–3.60 Å, 4 Pr at 4.60 Å
Ni ×2 at 0.2500 0.7500 0.0000; neighbours 4 Bi at 2.62 Å, 4 Pr at 3.28 Å
Ni ×2 at 0.2500 0.2500 0.6224; neighbours 5 Bi at 2.51–2.60 Å, 5 Pr at 3.55–3.87 Å
Bi ×2 at 0.2500 0.7500 0.5000; neighbours 4 Ni at 2.60 Å, 4 Bi at 3.25 Å, 4 Pr at 3.50 Å
Bi ×2 at 0.2500 0.2500 0.8744; neighbours 5 Ni at 2.51–2.62 Å, 5 Pr at 3.43–3.60 Å
Volume 105.4 Å³ per formula unit, formation energy −0.475 eV/atom

---

### Ni3Bi2S2
Space group C2/m (No. 12), 28 atoms in the conventional cell
Cell: a = 11.023 Å, b = 8.055 Å, c = 7.930 Å, β = 133.99 °
Ni ×4 at 0.4814 0.5000 0.2132; neighbours 2 S at 2.18 Å
Ni ×4 at 0.2500 0.2500 0.5000; neighbours 2 S at 2.18 Å
Ni ×4 at 0.5000 0.7675 0.5000; neighbours 2 S at 2.18 Å
Bi ×4 at 0.2479 0.5000 0.7443; neighbours 2 S at 3.34 Å
Bi ×4 at 0.7350 0.5000 0.7271; neighbours 4 S at 3.29–3.37 Å
S ×8 at 0.0218 0.2707 0.7950; neighbours 3 Ni at 2.18 Å, 3 Bi at 3.29–3.37 Å
Volume 126.6 Å³ per formula unit, formation energy −0.347 eV/atom

* * *

Relaxed crystal structures (±5 kJ/mol per atom)

Ni3Bi2S2
Space group I2_13 (No. 199), 28 atoms in the conventional cell
Cell: a = 7.956 Å
Ni ×12 at 0.2500 0.2710 0.0000; neighbours 2 S at 2.17 Å
Bi ×8 at 0.0042 0.0042 0.0042; neighbours 4 S at 3.20–3.38 Å
S ×8 at 0.2723 0.7277 0.2277; neighbours 3 Ni at 2.17 Å, 4 Bi at 3.20–3.38 Å
Volume 125.9 Å³ per formula unit, formation energy -234 kJ/mol
Same arrangement of atoms: Pd3Pb2S2

---

Ni8Bi8S
Space group P2_12_12 (No. 18), 34 atoms in the conventional cell
Cell: a = 10.043 Å, b = 17.406 Å, c = 4.173 Å
Ni ×4 at 0.3100 0.9679 0.9982; neighbours 1 S at 2.25 Å, 4 Ni at 2.56–2.59 Å, 4 Bi at 2.68–2.72 Å
Ni ×4 at 0.4079 0.9022 0.5032; neighbours 1 S at 2.21 Å, 4 Ni at 2.56–2.61 Å, 4 Bi at 2.67–2.72 Å
Ni ×4 at 0.3231 0.0546 0.5010; neighbours 1 S at 2.27 Å, 4 Ni at 2.56–2.59 Å, 4 Bi at 2.68–2.70 Å
Ni ×4 at 0.4405 0.1076 0.9979; neighbours 1 S at 2.23 Å, 4 Ni at 2.56–2.61 Å, 4 Bi at 2.68–2.72 Å
Bi ×4 at 0.3306 0.8137 0.9988; neighbours 4 Ni at 2.68–2.72 Å, 6 Bi at 3.43–3.65 Å
Bi ×4 at 0.1727 0.1001 0.9979; neighbours 4 Ni at 2.68–2.70 Å, 4 Bi at 3.52–3.58 Å
Bi ×4 at 0.1471 0.9371 0.5018; neighbours 4 Ni at 2.69–2.72 Å, 5 Bi at 3.51–3.68 Å
Bi ×4 at 0.3987 0.2034 0.5017; neighbours 4 Ni at 2.67–2.72 Å, 6 Bi at 3.43–3.65 Å
S ×2 at 0.5000 0.0000 0.2489; neighbours 8 Ni at 2.21–2.27 Å
Volume 364.7 Å³ per formula unit, formation energy -159 kJ/mol

---

Ni3Bi2S2
Space group Pmm2 (No. 25), 7 atoms in the conventional cell
Cell: a = 4.090 Å, b = 5.325 Å, c = 5.939 Å
Ni ×2 at 0.0000 0.2527 0.0046; neighbours 2 S at 2.18–2.21 Å
Ni ×1 at 0.5000 0.0000 0.1801; neighbours 2 S at 2.17 Å, 1 Bi at 2.55 Å
Bi ×1 at 0.5000 0.0000 0.7511; neighbours 1 Ni at 2.55 Å, 6 S at 3.37 Å
Bi ×1 at 0.5000 0.5000 0.2519; neighbours 6 S at 3.37–3.41 Å
S ×1 at 0.0000 0.0000 0.3003; neighbours 4 Ni at 2.17–2.21 Å, 6 Bi at 3.37 Å
S ×1 at 0.0000 0.5000 0.7115; neighbours 2 Ni at 2.18 Å, 6 Bi at 3.37–3.41 Å
Volume 129.4 Å³ per formula unit, formation energy -167 kJ/mol

---

Ni9BiTeS8
Space group P4/mmm (No. 123), 19 atoms in the conventional cell
Cell: a = 7.299 Å, c = 5.380 Å
Ni ×1 at 0.0000 0.0000 0.5000; neighbours 4 S at 2.28 Å
Ni ×8 at 0.1791 0.5000 0.7489; neighbours 4 S at 2.26–2.32 Å, 1 Te at 2.70 Å
Bi ×1 at 0.0000 0.0000 0.0000; neighbours 4 S at 2.78 Å
Te ×1 at 0.5000 0.5000 0.5000; neighbours 8 Ni at 2.70 Å
S ×4 at 0.3129 0.0000 0.5000; neighbours 5 Ni at 2.28–2.32 Å
S ×4 at 0.2695 0.2695 0.0000; neighbours 4 Ni at 2.26 Å, 1 Bi at 2.78 Å
Volume 286.6 Å³ per formula unit, formation energy -808 kJ/mol

---

Sm3Ni3Bi4
Space group I-43d (No. 220), 40 atoms in the conventional cell
Cell: a = 9.656 Å
Sm ×12 at 0.5000 0.7500 0.3750; neighbours 4 Ni at 2.96 Å, 8 Bi at 3.27–3.42 Å, 8 Sm at 4.52 Å
Ni ×12 at 0.5000 0.7500 0.8750; neighbours 4 Bi at 2.67 Å, 4 Sm at 2.96 Å
Bi ×16 at 0.6739 0.6739 0.6739; neighbours 3 Ni at 2.67 Å, 6 Sm at 3.27–3.42 Å, 3 Bi at 3.67 Å
Volume 225.0 Å³ per formula unit, formation energy -715 kJ/mol
Same arrangement of atoms: Nd3Cu3Bi4

---

SmNiBi
Space group F-43m (No. 216), 12 atoms in the conventional cell
Cell: a = 6.473 Å
Sm ×4 at 0.7500 0.7500 0.2500; neighbours 4 Ni at 2.80 Å, 6 Bi at 3.24 Å, 12 Sm at 4.58 Å
Ni ×4 at 0.0000 0.5000 0.5000; neighbours 4 Bi at 2.80 Å, 4 Sm at 2.80 Å
Bi ×4 at 0.7500 0.7500 0.7500; neighbours 4 Ni at 2.80 Å, 6 Sm at 3.24 Å
Volume 67.8 Å³ per formula unit, formation energy -232 kJ/mol
Same arrangement of atoms: SrCdSi, ThPtSn, ErAuSn, YNiBi